## Crystal structures (calculated, machine-learned potential, ±0.05 eV/atom)

### Be3Fe4Si3SO12
Space group P-43n (No. 218), 46 atoms in the conventional cell
Cell: a = 8.173 Å
Be ×6 at 0.2500 0.5000 0.0000
Fe ×8 at 0.3316 0.6684 0.3316
Si ×6 at 0.7500 0.0000 0.5000
S ×2 at 0.0000 0.0000 0.0000
O ×24 at 0.1399 0.5885 0.8600
Volume 273.0 Å³ per formula unit, formation energy −2.505 eV/atom
Same arrangement of atoms: Li4Al3Si3ClO12, Li4Ga3Si3ClO12, Be3Cd4Si3SO12, Li4Be3As3ClO12

### Na10La8Si5S7O48
Space group P1 (No. 1), 234 atoms in the conventional cell
Cell: a = 9.295 Å, b = 15.927 Å, c = 22.708 Å, α = 88.92 °, β = 89.75 °, γ = 89.82 °
Na: neighbours 4 to 8 O at 2.15–3.04 Å
La: neighbours 7 to 9 O at 2.18–3.40 Å
Si: neighbours 4 O at 1.59–1.70 Å
S: neighbours 4 O at 1.44–1.50 Å
O: neighbours 0 to 1 S at 1.44–1.50 Å, 0 to 3 Na at 2.15–3.04 Å, 1 to 2 La at 2.18–3.40 Å, 0 to 1 Si at 1.59–1.70 Å
Volume 1120.4 Å³ per formula unit, formation energy −2.683 eV/atom

### RbZnN
Space group Pnma (No. 62), 12 atoms in the conventional cell
Cell: a = 11.102 Å, b = 3.580 Å, c = 6.400 Å
Rb ×4 at 0.6544 0.2500 0.0581
Zn ×4 at 0.5592 0.2500 0.5946
N ×4 at 0.9176 0.2500 0.1872
Volume 63.6 Å³ per formula unit, formation energy 0.078 eV/atom

### Er2CuGa3
Space group P3m1 (No. 156), 6 atoms in the conventional cell
Cell: a = 4.312 Å, c = 7.066 Å
Er ×1 at 0.6667 0.3333 0.7334
Er ×1 at 0.6667 0.3333 0.2608
Ga ×1 at 0.0000 0.0000 0.4787
Ga ×1 at 0.0000 0.0000 0.0432
Ga ×1 at 0.3333 0.6667 0.9506
Cu ×1 at 0.3333 0.6667 0.5334
Volume 113.8 Å³ per formula unit, formation energy −0.689 eV/atom
Same arrangement of atoms: Ho2CuGa3